# Relaxed crystal structures (calculated, machine-learned potential, ±0.03 eV per atom)

### InTeI
Space group P2_1/c (No. 14), 12 atoms in the conventional cell
Cell: a = 7.968 Å, b = 7.637 Å, c = 8.355 Å, β = 116.98 °
In ×4 at 0.9620 0.1974 0.6091; neighbours 1 I at 2.71 Å, 3 Te at 2.78–2.83 Å
Te ×4 at 0.1898 0.3586 0.9338; neighbours 3 In at 2.78–2.83 Å
I ×4 at 0.6570 0.3894 0.3912; neighbours 1 In at 2.71 Å
Volume 113.3 Å³ per formula unit, formation energy -1.55 eV per formula unit

### Na2BeSiO4
Space group Pca2_1 (No. 29), 64 atoms in the conventional cell
Cell: a = 9.810 Å, b = 4.885 Å, c = 13.771 Å
Na ×4 at 0.2270 0.9679 0.6991; neighbours 9 O at 2.37–2.98 Å
Na ×4 at 0.2312 0.4648 0.8318; neighbours 9 O at 2.40–2.89 Å
Na ×4 at 0.4959 0.4781 0.9584; neighbours 5 O at 2.23–2.49 Å
Na ×4 at 0.5117 0.0078 0.0741; neighbours 6 O at 2.24–2.86 Å
Be ×4 at 0.2689 0.9901 0.4496; neighbours 4 O at 1.63–1.65 Å
Be ×4 at 0.4860 0.4737 0.7055; neighbours 4 O at 1.64 Å
Si ×4 at 0.4828 0.9746 0.8257; neighbours 4 O at 1.63 Å
Si ×4 at 0.2666 0.4881 0.0801; neighbours 4 O at 1.62 Å
O ×4 at 0.4152 0.1212 0.4129; neighbours 1 Si at 1.63 Å, 1 Be at 1.65 Å, 3 Na at 2.23–2.48 Å
O ×4 at 0.0115 0.7019 0.8053; neighbours 1 Si at 1.63 Å, 1 Be at 1.64 Å, 4 Na at 2.29–2.89 Å
O ×4 at 0.0141 0.1995 0.7272; neighbours 1 Si at 1.63 Å, 1 Be at 1.65 Å, 4 Na at 2.32–2.96 Å
O ×4 at 0.0923 0.6217 0.6200; neighbours 1 Si at 1.63 Å, 1 Be at 1.64 Å, 3 Na at 2.24–2.49 Å
O ×4 at 0.1914 0.2231 0.5150; neighbours 1 Si at 1.63 Å, 1 Be at 1.64 Å, 4 Na at 2.35–2.89 Å
O ×4 at 0.1906 0.7197 0.0149; neighbours 1 Si at 1.63 Å, 1 Be at 1.65 Å, 4 Na at 2.28–2.92 Å
O ×4 at 0.3249 0.9127 0.8556; neighbours 1 Si at 1.63 Å, 1 Be at 1.63 Å, 3 Na at 2.38–2.87 Å
O ×4 at 0.1706 0.4000 0.1709; neighbours 1 Si at 1.62 Å, 1 Be at 1.65 Å, 4 Na at 2.37–2.98 Å
Volume 82.5 Å³ per formula unit, formation energy -22.47 eV per formula unit